Crystal structures (computed, ±0.7 kcal/mol per atom)

### Li7CoMn4O12
Space group P-1 (No. 2), 48 atoms in the conventional cell
Cell: a = 5.008 Å, b = 5.745 Å, c = 14.403 Å, α = 100.55 °, β = 90.67 °, γ = 90.67 °
Li ×2 at 0.5106 0.7445 0.0009; neighbours 6 O at 1.99–2.29 Å
Li ×2 at 0.0033 0.7478 0.4993; neighbours 6 O at 2.13–2.20 Å
Li ×1 at 0.5000 0.5000 0.5000; neighbours 6 O at 2.02–2.07 Å
Li ×1 at 0.5000 0.0000 0.5000; neighbours 6 O at 2.04–2.08 Å
Li ×2 at 0.3194 0.4245 0.8360; neighbours 6 O at 1.99–2.31 Å
Li ×2 at 0.3173 0.9184 0.8326; neighbours 6 O at 2.00–2.26 Å
Li ×2 at 0.8312 0.4215 0.3389; neighbours 6 O at 1.98–2.18 Å
Li ×2 at 0.8238 0.9312 0.3410; neighbours 6 O at 1.96–2.34 Å
Mn ×2 at 0.6576 0.8242 0.6590; neighbours 6 O at 1.78–2.00 Å
Mn ×2 at 0.6532 0.3263 0.6595; neighbours 6 O at 1.77–2.05 Å
Mn ×2 at 0.8265 0.6650 0.8322; neighbours 6 O at 1.86–1.96 Å
Mn ×2 at 0.8295 0.1654 0.8325; neighbours 6 O at 1.90–2.12 Å
Co ×1 at 0.0000 0.0000 0.0000; neighbours 6 O at 2.03–2.13 Å
Co ×1 at 0.0000 0.5000 0.0000; neighbours 6 O at 2.05–2.12 Å
O ×2 at 0.5258 0.6142 0.7420; neighbours 3 Mn at 1.96 Å, 3 Li at 2.11–2.26 Å
O ×2 at 0.5275 0.1127 0.7415; neighbours 3 Mn at 1.96–1.98 Å, 3 Li at 2.10–2.31 Å
O ×2 at 0.6597 0.4762 0.9098; neighbours 2 Mn at 1.89–2.12 Å, 3 Li at 1.99–2.14 Å, 1 Co at 2.12 Å
O ×2 at 0.6699 0.9452 0.9033; neighbours 2 Mn at 1.92 Å, 3 Li at 2.02–2.25 Å, 1 Co at 2.13 Å
O ×2 at 0.8589 0.7935 0.0892; neighbours 1 Mn at 1.90 Å, 3 Li at 2.00–2.13 Å, 2 Co at 2.03–2.06 Å
O ×2 at 0.8675 0.2926 0.0918; neighbours 1 Mn at 1.86 Å, 3 Li at 2.00–2.29 Å, 2 Co at 2.05 Å
O ×2 at 0.0365 0.6181 0.2447; neighbours 3 Mn at 1.93–2.05 Å, 3 Li at 2.10–2.34 Å
O ×2 at 0.0279 0.1486 0.2520; neighbours 3 Mn at 1.90–2.12 Å, 3 Li at 2.08–2.20 Å
O ×2 at 0.1861 0.4569 0.4093; neighbours 2 Mn at 1.90 Å, 4 Li at 2.02–2.14 Å
O ×2 at 0.1818 0.9524 0.4071; neighbours 2 Mn at 1.91 Å, 4 Li at 2.01–2.20 Å
O ×2 at 0.3585 0.7921 0.5899; neighbours 1 Mn at 1.78 Å, 5 Li at 1.96–2.18 Å
O ×2 at 0.3546 0.2922 0.5914; neighbours 1 Mn at 1.77 Å, 5 Li at 1.96–2.19 Å
Volume 203.6 Å³ per formula unit, formation energy -1153 kcal/mol

### Li4Mn2Sn3V3O16
Space group P1 (No. 1), 28 atoms in the conventional cell
Cell: a = 6.025 Å, b = 6.035 Å, c = 9.856 Å, α = 90.00 °, β = 90.57 °, γ = 119.46 °
Li ×1 at 0.6936 0.3070 0.1036; neighbours 4 O at 1.95–2.05 Å
Li ×1 at 0.9658 0.0134 0.0091; neighbours 4 O at 1.80–2.06 Å
Li ×1 at 0.0235 0.0230 0.5023; neighbours 4 O at 1.78–1.98 Å
Li ×1 at 0.3161 0.6431 0.6017; neighbours 4 O at 1.94–2.14 Å
Mn ×1 at 0.6624 0.3605 0.5021; neighbours 6 O at 2.09–2.49 Å
Mn ×1 at 0.3306 0.6713 0.9990; neighbours 6 O at 2.11–2.43 Å
V ×1 at 0.8015 0.1491 0.7758; neighbours 6 O at 1.76–2.04 Å
V ×1 at 0.6932 0.8865 0.3054; neighbours 6 O at 1.67–2.54 Å
V ×1 at 0.2393 0.3589 0.2618; neighbours 6 O at 1.66–2.65 Å
Sn ×1 at 0.3224 0.1804 0.7952; neighbours 6 O at 2.02–2.17 Å
Sn ×1 at 0.8321 0.6600 0.7864; neighbours 6 O at 2.03–2.07 Å
Sn ×1 at 0.1681 0.8206 0.2826; neighbours 6 O at 2.03–2.09 Å
O ×1 at 0.3166 0.1620 0.3926; neighbours 1 Li at 1.89 Å, 1 V at 1.96 Å, 1 Sn at 2.09 Å, 1 Mn at 2.11 Å
O ×1 at 0.5028 0.4784 0.6684; neighbours 1 Li at 1.94 Å, 2 Sn at 2.02–2.07 Å, 1 Mn at 2.20 Å
O ×1 at 0.6652 0.3269 0.8984; neighbours 1 Li at 2.04 Å, 1 V at 2.04 Å, 2 Sn at 2.06 Å
O ×1 at 0.9885 0.0010 0.6821; neighbours 1 Li at 1.78 Å, 1 V at 1.98 Å, 2 Sn at 2.07 Å
O ×1 at 0.0004 0.0124 0.1902; neighbours 1 Li at 1.80 Å, 2 V at 1.99 Å, 1 Sn at 2.08 Å
O ×1 at 0.8457 0.7031 0.3958; neighbours 1 V at 1.96 Å, 1 Li at 1.98 Å, 1 Sn at 2.05 Å, 1 Mn at 2.09 Å
O ×1 at 0.5175 0.0242 0.6789; neighbours 1 V at 1.76 Å, 1 Li at 2.14 Å, 1 Sn at 2.17 Å, 1 Mn at 2.49 Å
O ×1 at 0.9588 0.4711 0.6680; neighbours 1 Li at 1.99 Å, 1 V at 2.00 Å, 1 Sn at 2.03 Å, 1 Mn at 2.25 Å
O ×1 at 0.1506 0.8559 0.9056; neighbours 2 Sn at 2.03–2.05 Å, 1 Li at 2.06 Å, 1 Mn at 2.11 Å
O ×1 at 0.8173 0.1430 0.4067; neighbours 2 V at 1.67–2.65 Å, 1 Li at 1.95 Å, 1 Mn at 2.17 Å
O ×1 at 0.0426 0.4960 0.1716; neighbours 1 Li at 1.95 Å, 1 V at 1.96 Å, 1 Sn at 2.03 Å, 1 Mn at 2.30 Å
O ×1 at 0.4992 0.9550 0.1711; neighbours 1 V at 1.93 Å, 1 Li at 1.97 Å, 1 Sn at 2.07 Å, 1 Mn at 2.26 Å
O ×1 at 0.3532 0.6553 0.3879; neighbours 2 V at 2.00 Å, 1 Sn at 2.09 Å, 1 Li at 2.12 Å
O ×1 at 0.1204 0.3126 0.8957; neighbours 1 Li at 1.93 Å, 1 Sn at 2.02 Å, 1 V at 2.04 Å, 1 Mn at 2.15 Å
O ×1 at 0.4925 0.4830 0.1621; neighbours 2 V at 1.66–2.54 Å, 1 Li at 2.05 Å, 1 Mn at 2.43 Å
O ×1 at 0.6798 0.8460 0.8921; neighbours 1 Li at 1.89 Å, 1 V at 1.97 Å, 1 Sn at 2.05 Å, 1 Mn at 2.12 Å
Volume 312.0 Å³ per formula unit, formation energy -1444 kcal/mol

### Ba3MgZnNb2O9
Space group P1 (No. 1), 16 atoms in the conventional cell
Cell: a = 5.668 Å, b = 6.037 Å, c = 7.504 Å, α = 80.52 °, β = 86.96 °, γ = 66.79 °
Ba ×1 at 0.6038 0.7793 0.3833; neighbours 9 O at 2.52–3.28 Å
Ba ×1 at 0.3344 0.3338 0.6582; neighbours 10 O at 2.71–3.24 Å
Ba ×1 at 0.0617 0.9186 0.9803; neighbours 10 O at 2.65–3.20 Å
Mg ×1 at 0.8545 0.3640 0.1914; neighbours 5 O at 1.96–2.10 Å
Nb ×1 at 0.3532 0.3090 0.1523; neighbours 6 O at 1.92–2.22 Å
Nb ×1 at 0.7001 0.6359 0.8160; neighbours 5 O at 1.89–2.11 Å
Zn ×1 at 0.9777 0.0654 0.5302; neighbours 5 O at 1.96–2.26 Å
O ×1 at 0.3462 0.8457 0.6877; neighbours 1 Nb at 2.09 Å, 1 Zn at 2.25 Å, 4 Ba at 2.65–3.16 Å
O ×1 at 0.8038 0.3676 0.6654; neighbours 1 Nb at 2.01 Å, 1 Zn at 2.10 Å, 4 Ba at 2.75–3.19 Å
O ×1 at 0.8471 0.8367 0.6740; neighbours 1 Nb at 1.89 Å, 1 Zn at 1.96 Å, 4 Ba at 2.78–3.24 Å
O ×1 at 0.1542 0.0810 0.2950; neighbours 1 Mg at 1.96 Å, 1 Zn at 1.99 Å, 1 Nb at 2.22 Å, 2 Ba at 2.52–2.85 Å
O ×1 at 0.0645 0.5533 0.2677; neighbours 1 Nb at 1.99 Å, 1 Mg at 2.10 Å, 3 Ba at 2.60–3.21 Å
O ×1 at 0.6241 0.2367 0.3508; neighbours 1 Mg at 2.01 Å, 1 Nb at 2.07 Å, 1 Zn at 2.26 Å, 3 Ba at 2.77–3.28 Å
O ×1 at 0.5386 0.0540 0.0146; neighbours 1 Nb at 1.92 Å, 4 Ba at 2.76–3.15 Å
O ×1 at 0.5279 0.5514 0.0423; neighbours 2 Nb at 2.01–2.11 Å, 1 Mg at 2.03 Å, 2 Ba at 2.70–3.22 Å
O ×1 at 0.0414 0.4012 0.9575; neighbours 1 Mg at 2.03 Å, 2 Nb at 2.11–2.19 Å, 3 Ba at 2.71–3.20 Å
Volume 232.7 Å³ per formula unit, formation energy -988 kcal/mol